Relaxed crystal structures (computed, from a machine-learned potential, ±0.7 kcal/mol per atom)

K2Sn2S5
Space group C2/c (No. 15), 36 atoms in the conventional cell
Cell: a = 11.016 Å, b = 7.694 Å, c = 11.500 Å, β = 108.14 °
K ×8 at 0.7225 0.8328 0.8180; neighbours 9 S at 3.07–3.95 Å
Sn ×8 at 0.5937 0.3439 0.9412; neighbours 5 S at 2.40–2.63 Å
S ×8 at 0.3033 0.9514 0.9606; neighbours 2 Sn at 2.40–2.63 Å, 3 K at 3.13–3.34 Å
S ×4 at 0.5000 0.1780 0.7500; neighbours 2 Sn at 2.47 Å, 4 K at 3.53–3.59 Å
S ×8 at 0.5188 0.3660 0.1181; neighbours 2 Sn at 2.43–2.54 Å, 4 K at 3.07–3.95 Å
Volume 231.6 Å³ per formula unit, formation energy -192 kcal/mol

KSnS2
Space group R3m (No. 160), 12 atoms in the conventional cell
Cell: a = 3.907 Å, c = 22.299 Å
K ×3 at 0.6667 0.3333 0.1681; neighbours 6 S at 3.15 Å
Sn ×3 at 0.0000 0.0000 0.0019; neighbours 6 S at 2.71 Å
S ×3 at 0.3333 0.6667 0.2676; neighbours 3 Sn at 2.71 Å, 3 K at 3.16 Å
S ×3 at 0.3333 0.6667 0.0692; neighbours 3 Sn at 2.71 Å, 3 K at 3.15 Å
Volume 98.3 Å³ per formula unit, formation energy -74 kcal/mol

K6Zn4Sn5S17
Space group C2 (No. 5), 64 atoms in the conventional cell
Cell: a = 9.503 Å, b = 19.381 Å, c = 10.821 Å, β = 115.66 °
K ×2 at 0.0000 0.2487 0.0000; neighbours 8 S at 3.34–3.48 Å
K ×2 at 0.5000 0.0867 0.5000; neighbours 6 S at 3.16–3.71 Å
K ×4 at 0.2528 0.2624 0.5226; neighbours 7 S at 3.10–3.70 Å
K ×2 at 0.5000 0.4868 0.0000; neighbours 8 S at 3.13–3.97 Å
K ×2 at 0.5000 0.0107 0.0000; neighbours 8 S at 3.12–4.00 Å
Zn ×4 at 0.7095 0.3200 0.1379; neighbours 4 S at 2.33 Å
Zn ×4 at 0.5717 0.1798 0.8625; neighbours 4 S at 2.32–2.35 Å
Sn ×2 at 0.5000 0.4976 0.5000; neighbours 4 S at 2.40 Å
Sn ×4 at 0.8410 0.1376 0.2260; neighbours 4 S at 2.36–2.44 Å
Sn ×4 at 0.6143 0.3606 0.7740; neighbours 4 S at 2.36–2.44 Å
S ×4 at 0.9243 0.2531 0.2788; neighbours 1 Zn at 2.34 Å, 1 Sn at 2.36 Å, 3 K at 3.10–3.39 Å
S ×4 at 0.6397 0.2443 0.7140; neighbours 1 Zn at 2.34 Å, 1 Sn at 2.39 Å, 4 K at 3.16–3.71 Å
S ×4 at 0.7826 0.1093 0.9958; neighbours 1 Zn at 2.34 Å, 1 Sn at 2.37 Å, 3 K at 3.13–3.39 Å
S ×4 at 0.7909 0.3870 0.0023; neighbours 1 Zn at 2.33 Å, 1 Sn at 2.36 Å, 3 K at 3.12–3.37 Å
S ×4 at 0.0759 0.0702 0.3585; neighbours 2 Sn at 2.41–2.44 Å, 2 K at 3.65–3.97 Å
S ×4 at 0.7178 0.4267 0.6396; neighbours 2 Sn at 2.40–2.44 Å, 2 K at 3.70–4.00 Å
S ×4 at 0.6328 0.1078 0.2810; neighbours 1 Zn at 2.35 Å, 1 Sn at 2.37 Å, 3 K at 3.16–3.56 Å
S ×4 at 0.3548 0.3929 0.7222; neighbours 1 Zn at 2.34 Å, 1 Sn at 2.36 Å, 2 K at 3.19–3.27 Å
S ×2 at 0.5000 0.2498 0.0000; neighbours 4 Zn at 2.32–2.34 Å
Volume 898.2 Å³ per formula unit, formation energy -725 kcal/mol

---

Relaxed crystal structure (±0.03 eV/atom)

K3TaS4
Space group Pnma (No. 62), 32 atoms in the conventional cell
Cell: a = 9.219 Å, b = 10.597 Å, c = 9.361 Å
K ×8 at 0.0578 0.4555 0.2883; neighbours 7 S at 3.18–3.57 Å
K ×4 at 0.6343 0.7500 0.4197; neighbours 7 S at 3.10–3.65 Å
Ta ×4 at 0.2133 0.7500 0.5127; neighbours 4 S at 2.27 Å
S ×8 at 0.6659 0.4269 0.5527; neighbours 1 Ta at 2.27 Å, 5 K at 3.20–3.65 Å
S ×4 at 0.1903 0.7500 0.7540; neighbours 1 Ta at 2.27 Å, 5 K at 3.10–3.20 Å
S ×4 at 0.9882 0.7500 0.4129; neighbours 1 Ta at 2.28 Å, 6 K at 3.26–3.57 Å
Volume 228.6 Å³ per formula unit, formation energy -1.431 eV/atom